Crystal structures (calculated, ±5 kJ/mol per atom)

### Sm3Ni6Al2
Space group Im-3m (No. 229), 44 atoms in the conventional cell
Cell: a = 8.964 Å
Sm ×12 at 0.5000 0.7912 0.5000
Al ×8 at 0.2500 0.7500 0.7500
Ni ×24 at 0.1655 0.5000 0.1655
Volume 180.1 Å³ per formula unit, formation energy -538 kJ/mol

### SmNi2Al3
Space group P6/mmm (No. 191), 18 atoms in the conventional cell
Cell: a = 9.050 Å, c = 4.075 Å
Sm ×2 at 0.6667 0.3333 0.5000
Sm ×1 at 0.0000 0.0000 0.0000
Al ×3 at 0.0000 0.5000 0.0000
Al ×6 at 0.0000 0.7038 0.5000
Ni ×6 at 0.3636 0.1818 0.0000
Volume 96.3 Å³ per formula unit, formation energy -373 kJ/mol

### SmNiAl2
Space group Cmcm (No. 63), 16 atoms in the conventional cell
Cell: a = 4.056 Å, b = 10.404 Å, c = 6.905 Å
Sm ×4 at 0.5000 0.4423 0.7500
Al ×8 at 0.5000 0.1622 0.5557
Ni ×4 at 0.0000 0.2171 0.7500
Volume 72.8 Å³ per formula unit, formation energy -244 kJ/mol

### Ni15Al4Sn
Space group P4/mmm (No. 123), 20 atoms in the conventional cell
Cell: a = 3.587 Å, c = 17.777 Å
Al ×2 at 0.5000 0.5000 0.2061
Al ×2 at 0.5000 0.5000 0.4020
Ni ×1 at 0.0000 0.0000 0.0000
Ni ×2 at 0.0000 0.0000 0.2056
Ni ×2 at 0.0000 0.0000 0.4019
Ni ×4 at 0.0000 0.5000 0.1079
Ni ×4 at 0.0000 0.5000 0.3040
Ni ×2 at 0.0000 0.5000 0.5000
Sn ×1 at 0.5000 0.5000 0.0000
Volume 228.8 Å³ per formula unit, formation energy -745 kJ/mol

### SrNi2Al9
Space group P6/mmm (No. 191), 12 atoms in the conventional cell
Cell: a = 7.885 Å, c = 3.900 Å
Sr ×1 at 0.0000 0.0000 0.0000
Al ×3 at 0.5000 0.0000 0.0000
Al ×6 at 0.2113 0.4226 0.5000
Ni ×2 at 0.3333 0.6667 0.0000
Volume 210.0 Å³ per formula unit, formation energy -430 kJ/mol

### TaNi2Al
Space group Fm-3m (No. 225), 16 atoms in the conventional cell
Cell: a = 5.947 Å
Ta ×4 at 0.0000 0.0000 0.0000
Al ×4 at 0.0000 0.5000 0.0000
Ni ×8 at 0.2500 0.7500 0.7500
Volume 52.6 Å³ per formula unit, formation energy -185 kJ/mol

### TaNiAl
Space group Amm2 (No. 38), 24 atoms in the conventional cell
Cell: a = 7.962 Å, b = 4.983 Å, c = 8.409 Å
Ta ×4 at 0.1970 0.0000 0.6665
Ta ×4 at 0.3200 0.0000 0.3365
Al ×4 at 0.2617 0.0000 0.0070
Al ×4 at 0.0000 0.2424 0.4066
Ni ×2 at 0.0000 0.0000 0.1606
Ni ×4 at 0.5000 0.7590 0.5877
Ni ×2 at 0.5000 0.0000 0.8307
Volume 41.7 Å³ per formula unit, formation energy -129 kJ/mol

### TbNi4Al
Space group Cmmm (No. 65), 12 atoms in the conventional cell
Cell: a = 4.996 Å, b = 8.403 Å, c = 4.011 Å
Tb ×2 at 0.0000 0.0000 0.5000
Al ×2 at 0.0000 0.5000 0.0000
Ni ×4 at 0.0000 0.3315 0.5000
Ni ×4 at 0.7500 0.2500 0.0000
Volume 84.2 Å³ per formula unit, formation energy -293 kJ/mol

* * *

Crystal structure

### Tm2Ni2Al
Space group Immm (No. 71), 10 atoms in the conventional cell
Cell: a = 4.129 Å, b = 5.326 Å, c = 8.197 Å
Tm ×4 at 0.0000 0.0000 0.7018
Al ×2 at 0.0000 0.5000 0.5000
Ni ×4 at 0.5000 0.7656 0.5000
Volume 90.1 Å³ per formula unit, formation energy -274 kJ/mol